Crystal structures (computed, ±6 kJ/mol per atom)

BaSbF7
Space group P2_1/c (No. 14), 36 atoms in the conventional cell
Cell: a = 5.519 Å, b = 9.724 Å, c = 10.095 Å, β = 91.64 °
Ba ×4 at 0.6905 0.3249 0.5107; neighbours 12 F at 2.43–3.26 Å
Sb ×4 at 0.8294 0.6083 0.1835; neighbours 6 F at 1.86–1.89 Å
F ×4 at 0.8790 0.4572 0.8803; neighbours 1 Sb at 1.86 Å, 1 Ba at 3.23 Å
F ×4 at 0.6668 0.0517 0.6303; neighbours 1 Sb at 1.87 Å, 1 Ba at 2.92 Å
F ×4 at 0.5404 0.6897 0.2395; neighbours 1 Sb at 1.88 Å, 2 Ba at 2.86–3.09 Å
F ×4 at 0.1126 0.4605 0.6434; neighbours 1 Sb at 1.89 Å, 2 Ba at 2.84–2.96 Å
F ×4 at 0.7700 0.8051 0.5183; neighbours 1 Sb at 1.89 Å, 2 Ba at 2.85–3.26 Å
F ×4 at 0.0141 0.7626 0.2400; neighbours 1 Sb at 1.89 Å, 2 Ba at 3.08–3.11 Å
F ×4 at 0.6176 0.9541 0.1137; neighbours 2 Ba at 2.43 Å
Volume 135.4 Å³ per formula unit, formation energy -2624 kJ/mol

Sr5Ca5P6Cl2O24
Space group Pm (No. 6), 42 atoms in the conventional cell
Cell: a = 9.713 Å, b = 6.946 Å, c = 9.715 Å, β = 119.90 °
Sr ×1 at 0.2518 0.5000 0.2536; neighbours 7 O at 2.42–3.34 Å, 2 Cl at 3.00 Å
Sr ×1 at 0.7462 0.5000 0.9961; neighbours 7 O at 2.41–3.30 Å, 2 Cl at 2.99 Å
Sr ×1 at 0.9978 0.0000 0.2533; neighbours 7 O at 2.42–3.28 Å, 2 Cl at 3.05 Å
Sr ×1 at 0.7518 0.0000 0.7459; neighbours 7 O at 2.42–3.32 Å, 2 Cl at 3.01 Å
Sr ×1 at 0.2529 0.0000 0.0032; neighbours 7 O at 2.42–3.33 Å, 2 Cl at 3.00 Å
Ca ×2 at 0.3344 0.2524 0.6674; neighbours 9 O at 2.43–2.90 Å
Ca ×2 at 0.6665 0.7523 0.3315; neighbours 9 O at 2.42–2.83 Å
Ca ×1 at 0.9871 0.5000 0.7348; neighbours 5 O at 2.26–2.49 Å, 2 Cl at 3.02 Å
P ×1 at 0.6232 0.5000 0.5860; neighbours 4 O at 1.53 Å
P ×1 at 0.4164 0.5000 0.0362; neighbours 4 O at 1.53 Å
P ×1 at 0.9664 0.5000 0.3811; neighbours 4 O at 1.53 Å
P ×1 at 0.3799 0.0000 0.4155; neighbours 4 O at 1.53 Å
P ×1 at 0.5844 0.0000 0.9633; neighbours 4 O at 1.53 Å
P ×1 at 0.0311 0.0000 0.6213; neighbours 4 O at 1.54 Å
Cl ×2 at 0.0007 0.7457 0.9983; neighbours 5 Sr at 2.99–3.05 Å, 1 Ca at 3.02 Å
O ×1 at 0.5028 0.5000 0.6450; neighbours 1 P at 1.54 Å, 2 Ca at 2.46 Å, 2 Sr at 3.03–3.34 Å
O ×1 at 0.3591 0.5000 0.8572; neighbours 1 P at 1.54 Å, 2 Ca at 2.44 Å, 1 Sr at 3.30 Å
O ×1 at 0.1460 0.5000 0.5000; neighbours 1 P at 1.54 Å, 2 Ca at 2.45 Å, 1 Sr at 3.04 Å
O ×1 at 0.5007 0.0000 0.3567; neighbours 1 P at 1.54 Å, 2 Ca at 2.45 Å, 2 Sr at 3.06–3.32 Å
O ×1 at 0.6430 0.0000 0.1426; neighbours 1 P at 1.54 Å, 2 Ca at 2.44 Å, 2 Sr at 3.05–3.33 Å
O ×1 at 0.8533 0.0000 0.4951; neighbours 1 P at 1.54 Å, 2 Ca at 2.43 Å, 2 Sr at 3.05–3.28 Å
O ×2 at 0.7325 0.3235 0.6444; neighbours 1 P at 1.53 Å, 1 Sr at 2.42 Å, 2 Ca at 2.49–2.83 Å
O ×2 at 0.3600 0.3215 0.0868; neighbours 1 P at 1.53 Å, 2 Sr at 2.43–2.64 Å, 1 Ca at 2.78 Å
O ×2 at 0.9152 0.3221 0.2737; neighbours 1 P at 1.53 Å, 2 Sr at 2.42–2.66 Å, 1 Ca at 2.79 Å
O ×2 at 0.2722 0.8222 0.3579; neighbours 1 P at 1.53 Å, 2 Sr at 2.42–2.64 Å, 1 Ca at 2.80 Å
O ×2 at 0.6422 0.8220 0.9135; neighbours 1 P at 1.53 Å, 2 Sr at 2.42–2.65 Å, 1 Ca at 2.79 Å
O ×2 at 0.0750 0.8198 0.7271; neighbours 1 P at 1.54 Å, 2 Ca at 2.39–2.90 Å, 1 Sr at 2.67 Å
O ×1 at 0.5393 0.5000 0.4033; neighbours 1 P at 1.54 Å, 1 Sr at 2.42 Å, 2 Ca at 2.44 Å
O ×1 at 0.5996 0.5000 0.1358; neighbours 1 P at 1.55 Å, 1 Sr at 2.41 Å, 2 Ca at 2.42 Å
O ×1 at 0.8689 0.5000 0.4672; neighbours 1 P at 1.54 Å, 3 Ca at 2.26–2.47 Å
O ×1 at 0.4638 0.0000 0.5984; neighbours 1 P at 1.54 Å, 1 Sr at 2.43 Å, 2 Ca at 2.44 Å
O ×1 at 0.4012 0.0000 0.8644; neighbours 1 P at 1.54 Å, 1 Sr at 2.42 Å, 2 Ca at 2.43 Å
O ×1 at 0.1355 0.0000 0.5426; neighbours 1 P at 1.54 Å, 1 Sr at 2.44 Å, 2 Ca at 2.44 Å
Volume 568.2 Å³ per formula unit, formation energy -13272 kJ/mol

Li3VF6
Space group C2/m (No. 12), 40 atoms in the conventional cell
Cell: a = 9.036 Å, b = 5.316 Å, c = 9.572 Å, β = 117.53 °
Li ×4 at 0.9203 0.5000 0.6698; neighbours 5 F at 1.90–2.02 Å
Li ×4 at 0.0875 0.0000 0.8351; neighbours 5 F at 1.79–2.10 Å
Li ×4 at 0.7547 0.0000 0.7222; neighbours 5 F at 1.92–2.20 Å
V ×2 at 0.0000 0.5000 0.0000; neighbours 6 F at 1.88–1.96 Å
V ×2 at 0.0000 0.0000 0.5000; neighbours 6 F at 1.93 Å
F ×4 at 0.7925 0.0000 0.5111; neighbours 2 Li at 1.90–2.20 Å, 1 V at 1.93 Å
F ×8 at 0.5811 0.7525 0.6639; neighbours 3 Li at 1.92–2.10 Å, 1 V at 1.93 Å
F ×8 at 0.9245 0.7499 0.8306; neighbours 3 Li at 1.93–2.02 Å, 1 V at 1.96 Å
F ×4 at 0.7079 0.0000 0.9993; neighbours 1 Li at 1.79 Å, 1 V at 1.88 Å
Volume 101.9 Å³ per formula unit, formation energy -3068 kJ/mol

UZr
Space group Cmmm (No. 65), 4 atoms in the conventional cell
Cell: a = 3.099 Å, b = 5.224 Å, c = 5.450 Å
Zr ×2 at 0.0000 0.0000 0.5000; neighbours 6 Zr at 3.04–3.10 Å, 8 U at 3.13–3.77 Å
U ×2 at 0.5000 0.0000 0.0000; neighbours 6 U at 3.04–3.10 Å, 8 Zr at 3.13–3.77 Å
Volume 44.1 Å³ per formula unit, formation energy 27 kJ/mol

Mg14YAl
Space group P-6m2 (No. 187), 16 atoms in the conventional cell
Cell: a = 6.437 Å, c = 10.233 Å
Y ×1 at 0.0000 0.0000 0.5000; neighbours 12 Mg at 3.22 Å
Mg ×3 at 0.9932 0.4966 0.0000; neighbours 10 Mg at 3.11–3.28 Å, 2 Al at 3.22 Å
Mg ×3 at 0.0122 0.5061 0.5000; neighbours 10 Mg at 3.10–3.34 Å, 2 Y at 3.22 Å
Mg ×6 at 0.1645 0.8355 0.2412; neighbours 1 Al at 3.08 Å, 10 Mg at 3.11–3.26 Å, 1 Y at 3.22 Å
Mg ×2 at 0.6667 0.3333 0.2595; neighbours 12 Mg at 3.13–3.22 Å
Al ×1 at 0.0000 0.0000 0.0000; neighbours 12 Mg at 3.08–3.22 Å
Volume 367.2 Å³ per formula unit, formation energy -2 kJ/mol

LiAg2Hg
Space group P4/mmm (No. 123), 4 atoms in the conventional cell
Cell: a = 4.045 Å, c = 4.157 Å
Li ×1 at 0.0000 0.0000 0.0000; neighbours 4 Hg at 2.86 Å, 8 Ag at 2.90 Å
Ag ×2 at 0.5000 0.0000 0.5000; neighbours 4 Ag at 2.86 Å, 4 Hg at 2.90 Å, 4 Li at 2.90 Å
Hg ×1 at 0.5000 0.5000 0.0000; neighbours 4 Li at 2.86 Å, 8 Ag at 2.90 Å
Volume 68.0 Å³ per formula unit, formation energy -69 kJ/mol

Li9Mn7O16
Space group C2/m (No. 12), 64 atoms in the conventional cell
Cell: a = 5.413 Å, b = 2.801 Å, c = 37.951 Å, β = 92.25 °
Li ×4 at 0.1040 0.0000 0.9463; neighbours 5 O at 1.98–2.15 Å
Li ×4 at 0.9878 0.5000 0.1829; neighbours 6 O at 2.07–2.36 Å
Li ×4 at 0.0886 0.0000 0.3100; neighbours 6 O at 2.08–2.29 Å
Li ×4 at 0.1955 0.5000 0.4367; neighbours 6 O at 2.08–2.27 Å
Li ×2 at 0.0000 0.5000 0.0000; neighbours 6 O at 1.94–2.04 Å
Mn ×4 at 0.3225 0.5000 0.8795; neighbours 6 O at 1.91–2.31 Å, 2 Mn at 2.80 Å
Mn ×4 at 0.2826 0.5000 0.2471; neighbours 6 O at 1.92–2.30 Å, 2 Mn at 2.80 Å
Mn ×4 at 0.8902 0.5000 0.3736; neighbours 6 O at 1.92–2.29 Å, 2 Mn at 2.80 Å
Mn ×2 at 0.0000 0.0000 0.5000; neighbours 6 O at 1.92–2.28 Å, 2 Mn at 2.80 Å
O ×4 at 0.9717 0.5000 0.9071; neighbours 3 Mn at 1.91–2.20 Å, 2 Li at 2.15 Å
O ×4 at 0.2041 0.0000 0.0272; neighbours 6 Li at 1.94–2.04 Å
O ×4 at 0.3133 0.5000 0.1504; neighbours 3 Mn at 1.93–2.31 Å, 3 Li at 2.07–2.19 Å
O ×4 at 0.9191 0.5000 0.2766; neighbours 3 Mn at 1.92–2.30 Å, 3 Li at 2.08–2.23 Å
O ×4 at 0.0281 0.0000 0.4029; neighbours 3 Mn at 1.92–2.29 Å, 3 Li at 2.08–2.25 Å
O ×4 at 0.1389 0.5000 0.5292; neighbours 3 Mn at 1.92–2.28 Å, 3 Li at 2.09–2.27 Å
O ×4 at 0.2498 0.0000 0.6555; neighbours 3 Mn at 1.92–2.28 Å, 3 Li at 2.09–2.29 Å
O ×4 at 0.3596 0.5000 0.7816; neighbours 3 Mn at 1.92–2.26 Å, 3 Li at 2.09–2.36 Å
Volume 287.5 Å³ per formula unit, formation energy -6364 kJ/mol

Li11V6O5F19
Space group P1 (No. 1), 41 atoms in the conventional cell
Cell: a = 4.924 Å, b = 5.462 Å, c = 16.020 Å, α = 80.58 °, β = 89.87 °, γ = 89.57 °
Li ×1 at 0.4534 0.2978 0.4487; neighbours 3 F at 1.81–2.01 Å, 1 O at 1.98 Å
Li ×1 at 0.9782 0.2618 0.1382; neighbours 3 F at 1.83–1.89 Å, 1 O at 1.96 Å
Li ×1 at 0.4789 0.5399 0.1967; neighbours 4 F at 1.78–1.94 Å
Li ×1 at 0.0551 0.1411 0.7774; neighbours 3 F at 1.79–2.00 Å, 1 O at 1.97 Å
Li ×1 at 0.5549 0.0623 0.8859; neighbours 3 F at 1.81–2.00 Å, 1 O at 1.95 Å
Li ×1 at 0.9484 0.1904 0.5560; neighbours 3 F at 1.83–1.98 Å, 1 O at 1.92 Å
Li ×1 at 0.0501 0.7583 0.4473; neighbours 3 F at 1.81–2.03 Å, 1 O at 1.96 Å
Li ×1 at 0.4426 0.5873 0.7801; neighbours 3 F at 1.81–2.03 Å, 1 O at 1.97 Å
Li ×1 at 0.4591 0.0012 0.1108; neighbours 3 F at 1.80–2.02 Å, 1 O at 1.93 Å
Li ×1 at 0.9441 0.5522 0.8861; neighbours 3 F at 1.82–1.95 Å, 1 O at 1.95 Å
Li ×1 at 0.5528 0.7436 0.5553; neighbours 3 F at 1.83–1.99 Å, 1 O at 1.92 Å
V ×1 at 0.0034 0.0465 0.9959; neighbours 2 O at 1.88 Å, 4 F at 1.98–2.09 Å
V ×1 at 0.0119 0.3252 0.3368; neighbours 1 O at 1.88 Å, 5 F at 1.91–2.02 Å
V ×1 at 0.5008 0.1671 0.6659; neighbours 2 O at 1.92 Å, 4 F at 1.95–2.04 Å
V ×1 at 0.4945 0.8055 0.3343; neighbours 1 O at 1.88 Å, 5 F at 1.91–2.03 Å
V ×1 at 0.4920 0.4884 0.9994; neighbours 2 O at 1.86–1.90 Å, 4 F at 2.00–2.15 Å
V ×1 at 0.9992 0.6669 0.6659; neighbours 2 O at 1.92 Å, 4 F at 1.95–2.04 Å
O ×1 at 0.2360 0.2546 0.0452; neighbours 2 V at 1.86–1.88 Å, 2 Li at 1.93–1.96 Å
O ×1 at 0.2522 0.4016 0.7026; neighbours 2 V at 1.92 Å, 2 Li at 1.97 Å
O ×1 at 0.2408 0.5575 0.3749; neighbours 2 V at 1.88 Å, 2 Li at 1.96–1.98 Å
O ×1 at 0.7388 0.2825 0.9510; neighbours 2 V at 1.88 Å, 2 Li at 1.95 Å
O ×1 at 0.7479 0.9344 0.6259; neighbours 2 Li at 1.92 Å, 2 V at 1.94 Å
F ×1 at 0.2679 0.0510 0.3877; neighbours 2 Li at 2.01–2.03 Å, 2 V at 2.02 Å
F ×1 at 0.7712 0.0665 0.3025; neighbours 2 V at 1.98 Å
F ×1 at 0.3181 0.2158 0.5544; neighbours 2 Li at 1.81–1.83 Å, 1 V at 1.98 Å
F ×1 at 0.1880 0.0882 0.8831; neighbours 2 Li at 1.79–1.81 Å, 1 V at 2.00 Å
F ×1 at 0.1785 0.3469 0.2282; neighbours 2 Li at 1.84–1.87 Å, 1 V at 1.91 Å
F ×1 at 0.6840 0.1188 0.7752; neighbours 2 Li at 1.83–1.86 Å, 1 V at 1.95 Å
F ×1 at 0.6708 0.4482 0.1129; neighbours 2 Li at 1.78–1.83 Å, 1 V at 2.00 Å
F ×1 at 0.8217 0.2559 0.4451; neighbours 2 Li at 1.83–1.86 Å, 1 V at 1.95 Å
F ×1 at 0.2906 0.7759 0.0375; neighbours 1 Li at 2.02 Å, 2 V at 2.03–2.07 Å
F ×1 at 0.7529 0.4414 0.6103; neighbours 2 Li at 1.98 Å, 2 V at 2.04 Å
F ×1 at 0.7263 0.5606 0.2890; neighbours 1 Li at 1.94 Å, 2 V at 1.97 Å
F ×1 at 0.8154 0.6042 0.7752; neighbours 2 Li at 1.84–1.86 Å, 1 V at 1.95 Å
F ×1 at 0.1816 0.7325 0.5541; neighbours 2 Li at 1.81–1.83 Å, 1 V at 1.98 Å
F ×1 at 0.3118 0.5826 0.8862; neighbours 2 Li at 1.81 Å, 1 V at 2.01 Å
F ×1 at 0.8228 0.9747 0.1073; neighbours 2 Li at 1.80–1.89 Å, 1 V at 1.98 Å
F ×1 at 0.3630 0.8587 0.2206; neighbours 2 Li at 1.86–1.93 Å, 1 V at 1.91 Å
F ×1 at 0.6787 0.7506 0.4446; neighbours 2 Li at 1.83–1.87 Å, 1 V at 1.96 Å
F ×1 at 0.2471 0.8937 0.7190; neighbours 2 Li at 2.00–2.03 Å, 2 V at 2.03 Å
F ×1 at 0.7674 0.7806 0.9509; neighbours 2 Li at 1.95–2.00 Å, 2 V at 2.09–2.15 Å
Volume 425.1 Å³ per formula unit, formation energy -11841 kJ/mol